## Relaxed crystal structures (calculated, from a machine-learned potential, ±0.03 eV per atom)

### Y2S2O
Space group P2_1/c (No. 14), 20 atoms in the conventional cell
Cell: a = 8.222 Å, b = 6.852 Å, c = 6.817 Å, β = 99.63 °
Y ×4 at 0.3618 0.9453 0.2505; neighbours 1 O at 2.24 Å, 6 S at 2.72–2.91 Å
Y ×4 at 0.9244 0.8557 0.1795; neighbours 3 O at 2.23–2.27 Å, 4 S at 2.77–3.13 Å
S ×4 at 0.4237 0.2774 0.4696; neighbours 5 Y at 2.72–2.92 Å
S ×4 at 0.8194 0.3669 0.9257; neighbours 5 Y at 2.76–3.13 Å
O ×4 at 0.8831 0.9129 0.8506; neighbours 4 Y at 2.23–2.27 Å
Volume 94.7 Å³ per formula unit, formation energy -15.07 eV per formula unit

---

### Na12Ca3Fe2Si12O36
Space group Pm (No. 6), 65 atoms in the conventional cell
Cell: a = 7.398 Å, b = 10.243 Å, c = 10.343 Å, β = 90.07 °
Na ×2 at 0.5226 0.2344 0.2705; neighbours 8 O at 2.20–2.86 Å
Na ×2 at 0.4809 0.2502 0.7338; neighbours 8 O at 2.23–2.89 Å
Na ×2 at 0.0289 0.2290 0.2349; neighbours 8 O at 2.30–2.94 Å
Na ×2 at 0.9881 0.2406 0.7669; neighbours 8 O at 2.31–2.72 Å
Na ×1 at 0.2641 0.0000 0.2622; neighbours 6 O at 2.20–2.66 Å
Na ×1 at 0.0014 0.5000 0.0077; neighbours 10 O at 2.58–3.01 Å
Na ×1 at 0.9978 0.5000 0.5058; neighbours 8 O at 2.23–2.82 Å
Na ×1 at 0.4697 0.0000 0.0158; neighbours 8 O at 2.25–3.01 Å
Ca ×1 at 0.7402 0.0000 0.7624; neighbours 6 O at 2.24–2.45 Å
Ca ×1 at 0.7578 0.5000 0.2656; neighbours 6 O at 2.26–2.41 Å
Ca ×1 at 0.2517 0.5000 0.7392; neighbours 6 O at 2.23–2.42 Å
Fe ×1 at 0.5028 0.5000 0.5012; neighbours 6 O at 2.01–2.06 Å
Fe ×1 at 0.0063 0.0000 0.0061; neighbours 6 O at 1.99–2.12 Å
Si ×1 at 0.7634 0.0000 0.2877; neighbours 4 O at 1.58–1.65 Å
Si ×1 at 0.2481 0.0000 0.7186; neighbours 4 O at 1.60–1.64 Å
Si ×1 at 0.2543 0.5000 0.2246; neighbours 4 O at 1.59–1.65 Å
Si ×1 at 0.7486 0.5000 0.7837; neighbours 4 O at 1.59–1.64 Å
Si ×2 at 0.2179 0.2359 0.5080; neighbours 4 O at 1.56–1.65 Å
Si ×2 at 0.7913 0.2340 0.5002; neighbours 4 O at 1.58–1.64 Å
Si ×2 at 0.7205 0.2663 0.9976; neighbours 4 O at 1.59–1.64 Å
Si ×2 at 0.2885 0.2679 0.0093; neighbours 4 O at 1.59–1.64 Å
O ×2 at 0.1883 0.1358 0.0501; neighbours 1 Si at 1.60 Å, 1 Fe at 1.99 Å, 3 Na at 2.44–2.66 Å
O ×2 at 0.8176 0.1355 0.9471; neighbours 1 Si at 1.61 Å, 1 Fe at 2.06 Å, 1 Ca at 2.43 Å, 2 Na at 2.50–3.01 Å
O ×2 at 0.6883 0.3641 0.4482; neighbours 1 Si at 1.63 Å, 1 Fe at 2.03 Å, 1 Ca at 2.40 Å, 2 Na at 2.58–2.74 Å
O ×2 at 0.3218 0.3660 0.5595; neighbours 1 Si at 1.63 Å, 1 Fe at 2.01 Å, 1 Ca at 2.37 Å, 2 Na at 2.46–2.82 Å
O ×2 at 0.2682 0.1856 0.3699; neighbours 1 Si at 1.56 Å, 3 Na at 2.20–2.30 Å
O ×2 at 0.7299 0.1772 0.6356; neighbours 1 Si at 1.58 Å, 2 Na at 2.23–2.43 Å, 1 Ca at 2.24 Å
O ×2 at 0.7941 0.3318 0.1267; neighbours 1 Si at 1.59 Å, 1 Ca at 2.26 Å, 3 Na at 2.32–2.69 Å
O ×2 at 0.2318 0.3309 0.8747; neighbours 1 Si at 1.59 Å, 1 Ca at 2.23 Å, 3 Na at 2.31–2.79 Å
O ×2 at 0.0034 0.2780 0.5148; neighbours 2 Si at 1.64 Å, 3 Na at 2.28–2.94 Å
O ×2 at 0.5050 0.2329 0.0119; neighbours 2 Si at 1.64 Å, 3 Na at 2.40–2.89 Å
O ×1 at 0.5712 0.0000 0.2209; neighbours 1 Si at 1.58 Å, 4 Na at 2.25–2.48 Å
O ×1 at 0.4354 0.0000 0.7956; neighbours 1 Si at 1.60 Å, 1 Ca at 2.28 Å, 3 Na at 2.29–2.66 Å
O ×1 at 0.0639 0.5000 0.2952; neighbours 1 Si at 1.59 Å, 4 Na at 2.23–3.01 Å, 1 Ca at 2.28 Å
O ×1 at 0.9445 0.5000 0.7208; neighbours 1 Si at 1.59 Å, 4 Na at 2.26–3.00 Å, 1 Ca at 2.28 Å
O ×2 at 0.2545 0.3734 0.1260; neighbours 2 Si at 1.64 Å, 3 Na at 2.50–2.86 Å
O ×2 at 0.7383 0.3714 0.8782; neighbours 2 Si at 1.64 Å, 3 Na at 2.56–2.72 Å
O ×2 at 0.7846 0.1310 0.3795; neighbours 2 Si at 1.64 Å, 2 Na at 2.48–2.55 Å
O ×2 at 0.2407 0.1310 0.6275; neighbours 2 Si at 1.64 Å, 2 Na at 2.42–2.61 Å
O ×1 at 0.4378 0.5000 0.3083; neighbours 1 Si at 1.61 Å, 1 Fe at 2.05 Å, 1 Ca at 2.41 Å, 2 Na at 2.82 Å
O ×1 at 0.5719 0.5000 0.6937; neighbours 1 Si at 1.60 Å, 1 Fe at 2.06 Å, 1 Ca at 2.42 Å, 2 Na at 2.68 Å
O ×1 at 0.9364 0.0000 0.1922; neighbours 1 Si at 1.62 Å, 1 Fe at 1.99 Å, 3 Na at 2.48–2.53 Å
O ×1 at 0.0657 0.0000 0.8058; neighbours 1 Si at 1.62 Å, 1 Fe at 2.12 Å, 1 Ca at 2.45 Å, 2 Na at 2.56 Å
Volume 783.8 Å³ per formula unit, formation energy -185.16 eV per formula unit

---

### BaLa3Cr3TiO12
Space group Pmmm (No. 47), 20 atoms in the conventional cell
Cell: a = 3.888 Å, b = 5.522 Å, c = 10.954 Å
Ba ×1 at 0.5000 0.5000 0.0000; neighbours 12 O at 2.76–2.86 Å
La ×1 at 0.5000 0.5000 0.5000; neighbours 12 O at 2.62–2.76 Å
La ×2 at 0.5000 0.0000 0.7437; neighbours 12 O at 2.67–2.81 Å
Ti ×1 at 0.0000 0.0000 0.0000; neighbours 6 O at 1.93 Å
Cr ×1 at 0.0000 0.0000 0.5000; neighbours 6 O at 1.93 Å
Cr ×2 at 0.0000 0.5000 0.7486; neighbours 6 O at 1.94–1.97 Å
O ×1 at 0.5000 0.0000 0.5000; neighbours 2 Cr at 1.94 Å, 4 La at 2.67–2.76 Å
O ×1 at 0.5000 0.0000 0.0000; neighbours 2 Ti at 1.94 Å, 2 Ba at 2.76 Å, 2 La at 2.81 Å
O ×2 at 0.5000 0.5000 0.2609; neighbours 2 Cr at 1.95 Å, 3 La at 2.62–2.76 Å, 1 Ba at 2.86 Å
O ×4 at 0.0000 0.2491 0.6242; neighbours 2 Cr at 1.93 Å, 4 La at 2.72–2.75 Å
O ×4 at 0.0000 0.2369 0.1301; neighbours 1 Ti at 1.93 Å, 1 Cr at 1.97 Å, 2 La at 2.72 Å, 2 Ba at 2.81 Å
Volume 235.2 Å³ per formula unit, formation energy -64.20 eV per formula unit

---

### Ca3Cr2Ge3O12
Space group Ia-3d (No. 230), 160 atoms in the conventional cell
Cell: a = 12.224 Å
Ca ×24 at 0.3750 0.5000 0.2500; neighbours 8 O at 2.37–2.49 Å
Cr ×16 at 0.0000 0.5000 0.0000; neighbours 6 O at 1.99 Å
Ge ×24 at 0.0000 0.7500 0.6250; neighbours 4 O at 1.76 Å
O ×96 at 0.3491 0.4661 0.0508; neighbours 1 Ge at 1.76 Å, 1 Cr at 1.99 Å, 2 Ca at 2.37–2.49 Å
Volume 228.3 Å³ per formula unit, formation energy -53.29 eV per formula unit